## NaAsO6 polymorphs (calculated, machine-learned potential, ±7 meV/atom)

A) P2_1, 145.2 Å³ per formula unit, energy above the lowest 0 meV/atom; a = 5.011 Å, b = 4.506 Å, c = 12.959 Å, β = 96.9 °
   Na (0.959, 0.194, 0.911): 6 O at 2.34–2.69 Å
   As (0.425, 0.712, 0.913): 3 O at 1.69–1.85 Å
   O (0.087, 0.692, 0.910): 1 As at 1.69 Å, 3 Na at 2.34 Å
   O (0.523, 0.602, 0.050): 2 As at 1.83–1.85 Å, 2 Na at 2.56–2.62 Å
   O (0.198, 0.793, 0.291): 1 O at 1.21 Å, 1 Na at 2.69 Å
   O (0.212, 0.039, 0.329): 1 O at 1.21 Å
   O (0.284, 0.937, 0.584): 1 O at 1.22 Å
   O (0.749, 0.698, 0.437): 1 O at 1.22 Å

B) P2_1, 108.1 Å³ per formula unit, energy above the lowest 202 meV/atom; a = 5.145 Å, b = 4.614 Å, c = 9.225 Å, β = 99.3 °
   Na (0.262, 0.161, 0.983): 10 O at 2.37–3.05 Å
   As (0.324, 0.297, 0.552): 3 O at 1.78–1.80 Å
   O (0.431, 0.291, 0.747): 1 O at 1.52 Å, 1 As at 1.80 Å, 1 Na at 2.55 Å
   O (0.614, 0.431, 0.491): 2 As at 1.78 Å
   O (0.740, 0.155, 0.947): 1 O at 1.41 Å, 4 Na at 2.37–2.65 Å
   O (0.674, 0.106, 0.795): 2 O at 1.41–1.52 Å, 2 Na at 2.88–2.96 Å
   O (0.039, 0.101, 0.226): 1 O at 1.21 Å, 2 Na at 2.69–3.05 Å
   O (0.114, 0.792, 0.760): 1 O at 1.21 Å, 1 Na at 2.69 Å

C) P2_1, 133.8 Å³ per formula unit, energy above the lowest 208 meV/atom; a = 6.703 Å, b = 4.490 Å, c = 9.222 Å, β = 105.4 °
   Na (0.915, 0.379, 0.610): 8 O at 2.23–2.73 Å
   As (0.848, 0.415, 0.027): 3 O at 1.78–1.80 Å
   O (0.904, 0.181, 0.190): 1 O at 1.56 Å, 1 As at 1.79 Å, 1 Na at 2.35 Å
   O (0.086, 0.623, 0.082): 2 As at 1.78–1.80 Å
   O (0.100, 0.386, 0.421): 1 O at 1.39 Å, 3 Na at 2.23–2.39 Å
   O (0.901, 0.393, 0.323): 2 O at 1.39–1.56 Å, 3 Na at 2.50–2.62 Å
   O (0.443, 0.297, 0.692): 1 O at 1.21 Å
   O (0.472, 0.992, 0.360): 1 O at 1.21 Å, 1 Na at 2.73 Å

---

## Nb9AsO25 polymorphs (±20 kJ/mol)

1) C2, 467.6 Å³ per formula unit, relative energy 0.0 kJ/mol; a = 22.102 Å, b = 3.829 Å, c = 15.629 Å, β = 135.0 °
   Nb: 6 O at 1.77–2.28 Å
   As: 4 O at 1.68 Å
   O: 0 to 1 As at 1.68 Å, 1 to 3 Nb at 1.77–2.28 Å

2) P4/n, 467.5 Å³ per formula unit, relative energy 0.2 kJ/mol; a = 15.626 Å, c = 3.829 Å
   Nb: 6 O at 1.77–2.28 Å
   As: 4 O at 1.68 Å
   O: 1 to 3 Nb at 1.77–2.28 Å, 0 to 1 As at 1.68 Å